Relaxed crystal structures (computed, ±0.05 eV/atom)

Na9Mg2Ta4Si6P3O36
Space group P1 (No. 1), 120 atoms in the conventional cell
Cell: a = 8.892 Å, b = 12.682 Å, c = 15.380 Å, α = 114.30 °, β = 106.42 °, γ = 90.50 °
Na: neighbours 5 to 8 O at 2.24–3.04 Å
Mg: neighbours 6 O at 1.92–2.41 Å
Ta: neighbours 6 O at 1.86–2.16 Å
Si: neighbours 4 O at 1.54–1.69 Å
P: neighbours 4 O at 1.48–1.59 Å
O: neighbours 0 to 1 Si at 1.54–1.69 Å, 0 to 1 Ta at 1.86–2.16 Å, 0 to 3 Na at 2.24–3.04 Å, 0 to 1 Mg at 1.92–2.41 Å, 0 to 1 P at 1.48–1.59 Å
Volume 750.3 Å³ per formula unit, formation energy -2.854 eV/atom

---

Tl3TaSe4
Space group I-43m (No. 217), 16 atoms in the conventional cell
Cell: a = 7.804 Å
Ta ×2 at 0.5000 0.5000 0.5000; neighbours 4 Se at 2.40 Å
Tl ×6 at 0.5000 0.0000 0.5000; neighbours 4 Se at 3.19 Å
Se ×8 at 0.3226 0.3226 0.3226; neighbours 1 Ta at 2.40 Å, 3 Tl at 3.19 Å
Volume 237.6 Å³ per formula unit, formation energy -0.593 eV/atom
Same arrangement of atoms: In3TaSe4, Tl3NbS4, In3VSe4, Tl3VS4

---

TmAlSi
Space group Cmcm (No. 63), 12 atoms in the conventional cell
Cell: a = 3.937 Å, b = 10.100 Å, c = 5.632 Å
Tm ×4 at 0.0000 0.3054 0.2500; neighbours 5 Si at 2.84–3.00 Å, 6 Al at 3.12–3.39 Å, 6 Tm at 3.61–3.94 Å
Al ×4 at 0.0000 0.0000 0.5000; neighbours 4 Si at 2.63 Å, 2 Al at 2.82 Å, 6 Tm at 3.12–3.39 Å
Si ×4 at 0.5000 0.1022 0.2500; neighbours 4 Al at 2.63 Å, 5 Tm at 2.84–3.00 Å
Volume 56.0 Å³ per formula unit, formation energy -0.652 eV/atom

---

Tm2S3
Space group P6_3cm (No. 185), 30 atoms in the conventional cell
Cell: a = 6.798 Å, c = 18.287 Å
Tm ×2 at 0.0000 0.0000 0.9512; neighbours 6 S at 2.72 Å
Tm ×2 at 0.0000 0.0000 0.6572; neighbours 6 S at 2.60–2.80 Å
Tm ×4 at 0.3333 0.6667 0.9927; neighbours 6 S at 2.63–2.79 Å
Tm ×4 at 0.3333 0.6667 0.7922; neighbours 6 S at 2.57–2.86 Å
S ×6 at 0.0000 0.3715 0.8953; neighbours 5 Tm at 2.72–2.86 Å
S ×6 at 0.0000 0.2982 0.5519; neighbours 4 Tm at 2.63–2.80 Å
S ×6 at 0.0000 0.6627 0.7244; neighbours 3 Tm at 2.57–2.60 Å
Volume 122.0 Å³ per formula unit, formation energy -2.308 eV/atom
Same arrangement of atoms: Yb2S3, Lu2S3

---

YCoAl
Space group Amm2 (No. 38), 24 atoms in the conventional cell
Cell: a = 8.493 Å, b = 5.382 Å, c = 9.244 Å
Y ×4 at 0.3019 0.5000 0.8338; neighbours 5 Co at 2.94–3.17 Å, 7 Al at 3.14–3.18 Å, 4 Y at 3.27–3.36 Å
Y ×4 at 0.1760 0.5000 0.1704; neighbours 4 Y at 2.99–3.29 Å, 7 Co at 3.04–3.14 Å, 5 Al at 3.05–3.17 Å
Al ×4 at 0.2290 0.5000 0.4962; neighbours 4 Co at 2.54–2.75 Å, 2 Al at 2.80 Å, 6 Y at 3.05–3.18 Å
Al ×4 at 0.5000 0.7472 0.0863; neighbours 2 Co at 2.65–2.70 Å, 4 Al at 2.66–2.80 Å, 6 Y at 3.15–3.17 Å
Co ×2 at 0.5000 0.5000 0.3339; neighbours 6 Al at 2.65–2.75 Å, 6 Y at 3.14–3.17 Å
Co ×4 at 0.0000 0.2694 0.9103; neighbours 4 Co at 2.48–2.90 Å, 2 Al at 2.55 Å, 6 Y at 2.94–3.09 Å
Co ×2 at 0.0000 0.5000 0.6723; neighbours 4 Co at 2.53–2.82 Å, 2 Al at 2.54 Å, 6 Y at 2.97–3.08 Å
Volume 52.8 Å³ per formula unit, formation energy -0.400 eV/atom

---

Li4Co2MnO7
Space group C2/m (No. 12), 56 atoms in the conventional cell
Cell: a = 9.488 Å, b = 2.811 Å, c = 16.907 Å, β = 95.76 °
Li ×4 at 0.6375 0.5000 0.2837; neighbours 6 O at 1.99–2.09 Å
Li ×4 at 0.5694 0.0000 0.1422; neighbours 6 O at 2.05–2.09 Å
Li ×2 at 0.5000 0.5000 0.0000; neighbours 6 O at 2.07–2.09 Å
Li ×4 at 0.2892 0.0000 0.5640; neighbours 6 O at 1.97–2.24 Å
Li ×2 at 0.5000 0.5000 0.5000; neighbours 6 O at 2.03–2.06 Å
Mn ×4 at 0.4233 0.0000 0.3603; neighbours 6 O at 1.77–2.03 Å, 2 Mn at 2.81 Å
Co ×4 at 0.3550 0.5000 0.2124; neighbours 6 O at 1.91 Å
Co ×4 at 0.2846 0.0000 0.0708; neighbours 6 O at 1.91 Å
O ×4 at 0.2959 0.5000 0.3173; neighbours 1 Co at 1.91 Å, 2 Mn at 1.95 Å, 3 Li at 2.09–2.24 Å
O ×4 at 0.7275 0.5000 0.1760; neighbours 3 Co at 1.91 Å, 3 Li at 2.09 Å
O ×4 at 0.6572 0.0000 0.0344; neighbours 3 Co at 1.91 Å, 3 Li at 2.08 Å
O ×4 at 0.5874 0.5000 0.8927; neighbours 3 Co at 1.91 Å, 3 Li at 2.07–2.09 Å
O ×4 at 0.5170 0.0000 0.7514; neighbours 2 Co at 1.92 Å, 1 Mn at 2.03 Å, 3 Li at 2.05–2.07 Å
O ×4 at 0.4468 0.5000 0.6135; neighbours 2 Mn at 1.89 Å, 4 Li at 1.99–2.16 Å
O ×4 at 0.3554 0.0000 0.4541; neighbours 1 Mn at 1.77 Å, 5 Li at 1.97–2.06 Å
Volume 112.1 Å³ per formula unit, formation energy -1.936 eV/atom

---

Sr3MnFeO7
Space group I4mm (No. 107), 24 atoms in the conventional cell
Cell: a = 3.812 Å, c = 19.931 Å
Sr ×2 at 0.5000 0.5000 0.8173; neighbours 9 O at 2.49–2.70 Å
Sr ×2 at 0.0000 0.0000 0.6829; neighbours 9 O at 2.49–2.70 Å
Sr ×2 at 0.0000 0.0000 0.5002; neighbours 12 O at 2.69 Å
Mn ×2 at 0.5000 0.5000 0.5974; neighbours 6 O at 1.89–1.95 Å
Fe ×2 at 0.0000 0.0000 0.9041; neighbours 6 O at 1.90–1.92 Å
O ×2 at 0.0000 0.0000 0.8077; neighbours 1 Fe at 1.92 Å, 5 Sr at 2.49–2.70 Å
O ×2 at 0.5000 0.5000 0.6922; neighbours 1 Mn at 1.89 Å, 5 Sr at 2.49–2.70 Å
O ×2 at 0.0000 0.0000 0.9994; neighbours 1 Fe at 1.90 Å, 1 Mn at 1.95 Å, 4 Sr at 2.70 Å
O ×4 at 0.5000 0.0000 0.9042; neighbours 2 Fe at 1.91 Å, 4 Sr at 2.58–2.70 Å
O ×4 at 0.0000 0.5000 0.5953; neighbours 2 Mn at 1.91 Å, 4 Sr at 2.58–2.69 Å
Volume 144.8 Å³ per formula unit, formation energy -2.540 eV/atom
Same arrangement of atoms: Sr3TiRuO7, Sr3FeRuO7, Sr3MnRuO7, Sr3CoRuO7

---

Li2MnVP3O12
Space group P1 (No. 1), 38 atoms in the conventional cell
Cell: a = 8.154 Å, b = 8.178 Å, c = 8.749 Å, α = 89.04 °, β = 62.69 °, γ = 60.90 °
Li ×1 at 0.6026 0.3226 0.1363; neighbours 4 O at 1.91–2.14 Å
Li ×1 at 0.9541 0.7269 0.1274; neighbours 4 O at 1.86–2.14 Å
Li ×1 at 0.6105 0.5726 0.6407; neighbours 4 O at 1.87–2.26 Å
Li ×1 at 0.8251 0.9255 0.8501; neighbours 4 O at 1.94–2.16 Å
Mn ×1 at 0.2843 0.8531 0.5666; neighbours 6 O at 1.89–2.16 Å
Mn ×1 at 0.7199 0.1453 0.4286; neighbours 6 O at 1.87–2.21 Å
V ×1 at 0.3024 0.3327 0.0416; neighbours 6 O at 1.82–2.04 Å
V ×1 at 0.6890 0.6538 0.9582; neighbours 6 O at 1.79–2.03 Å
P ×1 at 0.2207 0.7363 0.2463; neighbours 4 O at 1.50–1.59 Å
P ×1 at 0.5047 0.0339 0.2485; neighbours 4 O at 1.49–1.56 Å
P ×1 at 0.7954 0.4508 0.2491; neighbours 4 O at 1.51–1.55 Å
P ×1 at 0.2052 0.5369 0.7499; neighbours 4 O at 1.48–1.57 Å
P ×1 at 0.5003 0.9678 0.7447; neighbours 4 O at 1.51–1.55 Å
P ×1 at 0.7850 0.2585 0.7516; neighbours 4 O at 1.49–1.57 Å
O ×1 at 0.3980 0.7755 0.1041; neighbours 1 P at 1.59 Å, 1 V at 1.79 Å
O ×1 at 0.0105 0.8602 0.2471; neighbours 1 P at 1.50 Å, 1 Li at 1.86 Å, 1 Mn at 2.21 Å
O ×1 at 0.3120 0.5195 0.1844; neighbours 1 P at 1.54 Å, 1 Li at 1.94 Å, 1 V at 2.04 Å
O ×1 at 0.3499 0.1711 0.1835; neighbours 1 P at 1.56 Å, 1 V at 1.82 Å
O ×1 at 0.6962 0.8457 0.0952; neighbours 1 P at 1.55 Å, 2 Li at 2.00–2.16 Å, 1 V at 2.03 Å
O ×1 at 0.7232 0.4800 0.1099; neighbours 1 P at 1.55 Å, 1 Li at 1.92 Å, 1 V at 1.94 Å
O ×1 at 0.1946 0.7853 0.4252; neighbours 1 P at 1.51 Å, 1 Mn at 1.90 Å
O ×1 at 0.6143 0.1321 0.2677; neighbours 1 P at 1.52 Å, 1 Li at 1.91 Å, 1 Mn at 1.99 Å
O ×1 at 0.3787 0.9953 0.4157; neighbours 1 P at 1.49 Å, 1 Mn at 1.89 Å
O ×1 at 0.9887 0.4790 0.1838; neighbours 1 P at 1.54 Å, 1 V at 1.92 Å, 1 Li at 1.99 Å
O ×1 at 0.8667 0.2432 0.2588; neighbours 1 P at 1.52 Å, 1 Mn at 1.88 Å
O ×1 at 0.6120 0.5966 0.4267; neighbours 1 P at 1.51 Å, 1 Li at 1.87 Å, 1 Mn at 2.16 Å
O ×1 at 0.3869 0.3885 0.5792; neighbours 1 P at 1.48 Å, 1 Mn at 2.15 Å
O ×1 at 0.1385 0.7470 0.7393; neighbours 1 P at 1.54 Å, 1 Li at 1.94 Å, 1 Mn at 1.94 Å
O ×1 at 0.9900 0.5404 0.8258; neighbours 1 P at 1.55 Å, 1 V at 1.85 Å
O ×1 at 0.6365 0.9952 0.5703; neighbours 1 P at 1.51 Å, 1 Mn at 1.87 Å
O ×1 at 0.4017 0.8611 0.7180; neighbours 1 P at 1.52 Å, 1 Mn at 1.98 Å, 1 Li at 2.00 Å
O ×1 at 0.7721 0.2473 0.5848; neighbours 1 P at 1.52 Å, 1 Mn at 1.91 Å, 1 Li at 2.26 Å
O ×1 at 0.2622 0.5140 0.9009; neighbours 1 P at 1.57 Å, 1 V at 1.91 Å, 1 Li at 2.14 Å
O ×1 at 0.3160 0.1642 0.8879; neighbours 1 P at 1.55 Å, 1 V at 1.87 Å
O ×1 at 0.6556 0.8397 0.8106; neighbours 1 P at 1.55 Å, 1 V at 1.98 Å, 1 Li at 1.98 Å
O ×1 at 0.7029 0.4754 0.8072; neighbours 1 P at 1.55 Å, 1 V at 1.91 Å, 1 Li at 1.93 Å
O ×1 at 0.0022 0.1200 0.7310; neighbours 1 P at 1.49 Å, 1 Mn at 2.08 Å
O ×1 at 0.6246 0.2136 0.9027; neighbours 1 P at 1.57 Å, 1 V at 1.99 Å, 2 Li at 2.01–2.14 Å
Volume 218.3 Å³ per formula unit, formation energy -2.476 eV/atom


Na3MgTaSiP2O12 polymorphs (±7 meV/atom)

A) Cc, 245.2 Å³ per formula unit, relative energy 0 meV/atom
   Na: 6 to 8 O at 2.24–3.01 Å
   Mg: 6 O at 1.94–2.23 Å
   Ta: 6 O at 1.87–2.10 Å
   Si: 4 O at 1.56–1.72 Å
   P: 4 O at 1.47–1.60 Å
   O: 0 to 1 Si at 1.56–1.72 Å, 0 to 1 Mg at 1.94–2.23 Å, 0 to 3 Na at 2.24–3.01 Å, 0 to 1 P at 1.47–1.60 Å, 0 to 1 Ta at 1.87–2.10 Å

B) Cc, 251.4 Å³ per formula unit, relative energy 3 meV/atom
   Na: 5 to 8 O at 2.23–2.94 Å
   Mg: 6 O at 1.90–2.19 Å
   Ta: 6 O at 1.91–2.05 Å
   Si: 4 O at 1.56–1.69 Å
   P: 4 O at 1.48–1.58 Å
   O: 0 to 1 Si at 1.56–1.69 Å, 0 to 1 Mg at 1.90–2.19 Å, 1 to 2 Na at 2.23–2.94 Å, 0 to 1 P at 1.48–1.58 Å, 0 to 1 Ta at 1.91–2.05 Å